# Li10SnP2O12 polymorphs (calculated, ±4 kcal/mol)

1) Cc, 253.6 Å³ per formula unit, energy above the lowest 16.0 kcal/mol
   Li: 4 to 5 O at 1.83–2.47 Å
   Sn: 4 O at 1.94–1.97 Å
   P: 4 O at 1.52–1.56 Å
   O: 0 to 1 P at 1.52–1.56 Å, 2 to 5 Li at 1.83–2.47 Å, 0 to 1 Sn at 1.94–1.97 Å

2) P1, 252.0 Å³ per formula unit, energy above the lowest 0.0 kcal/mol
   Li: 3 to 5 O at 1.84–2.48 Å
   Sn: 4 O at 1.94–1.98 Å
   P: 4 O at 1.52–1.56 Å
   O: 0 to 1 P at 1.52–1.56 Å, 2 to 5 Li at 1.84–2.48 Å, 0 to 1 Sn at 1.94–1.98 Å

---

# Li10SnP2Se12 polymorphs (±7 meV/atom)

A) P1, 559.9 Å³ per formula unit, energy above the lowest 0 meV/atom
   Li: 4 to 6 Se at 2.45–3.05 Å
   Sn: 4 Se at 2.49–2.53 Å
   P: 4 Se at 2.17–2.21 Å
   Se: 0 to 1 P at 2.17–2.21 Å, 3 to 4 Li at 2.45–3.05 Å, 0 to 1 Sn at 2.49–2.53 Å
B) P4_2mc, 555.5 Å³ per formula unit, energy above the lowest 11 meV/atom
   Li: 4 to 6 Se at 2.50–3.09 Å
   Sn: 4 Se at 2.50–2.52 Å
   P: 4 Se at 2.19–2.21 Å
   Se: 0 to 1 P at 2.19–2.21 Å, 3 to 5 Li at 2.50–3.09 Å, 0 to 1 Sn at 2.50–2.52 Å